## Numbers of Cl neighbours of Sn, 82 sites with Cl alone (computed, from a machine-learned potential)

neighbours  share
6           56%
5           20%
4           15%
7           5%
8           2%
3           2%


## SnPCl9 polymorphs (±1.7 kcal/mol)

A) P-1, 281.4 Å³ per formula unit, energy above the lowest 0.0 kcal/mol; a = 6.928 Å, b = 8.879 Å, c = 9.418 Å, α = 100.3 °, β = 95.6 °, γ = 96.1 °
   Sn: 6 Cl at 2.37–2.59 Å
   P: 4 Cl at 1.93 Å
   Cl: 0 to 2 Sn at 2.37–2.59 Å, 0 to 1 P at 1.93 Å

B) Cmme, 303.2 Å³ per formula unit, energy above the lowest 2.8 kcal/mol; a = 11.775 Å, b = 16.348 Å, c = 6.300 Å
   Sn: 5 Cl at 2.32–2.42 Å
   P: 4 Cl at 1.94 Å
   Cl: 0 to 1 Sn at 2.32–2.42 Å, 0 to 1 P at 1.94 Å


## Mixtures of solids and their lowest-energy products at 0 K

SnCl4 + 4 Cs = Sn + 4 CsCl   -294 ± 4 kcal/mol
3 PuO2 + 4 Al = Al2O3 + PuAl2 + Pu2O3   -89 ± 6 kcal/mol
Sc2Te3 + Ga2Te3: no products of lower energy found
CeF3 + Cu: no products of lower energy found
AgI + PtI4: no products of lower energy found
ZrSe2 + Sc2Se3: no products of lower energy found
3 SiCl4 + 4 Ti = 3 Si + 4 TiCl3   -178 ± 9 kcal/mol
ReF7 + NaF: no products of lower energy found
PuO2 + Pt: no products of lower energy found
MoO3 + 2 Nd = Mo + Nd2O3   -252 ± 3 kcal/mol


SnCl2 + Sr → Sn + SrCl2   -503 ± 8 kJ/mol
MgBr2 + CeBr3: no products of lower energy found
EuF2 + Sc: no products of lower energy found
BaF2 + Gd: no products of lower energy found
3 SiCl4 + 4 Al → 3 Si + 4 AlCl3   -700 ± 40 kJ/mol
EuBr2 + Fe: no products of lower energy found


SnCl2 + GdCl3: no products of lower energy found
CeCl3 + TlCl: no products of lower energy found
PuO2 + Y2O3: no products of lower energy found
EuBr3 + Tb ⟶ EuBr2 + TbBr   -56 ± 2 kcal/mol
3 Ho2S3 + 2 Ac ⟶ Ac2S3 + 6 HoS   -88 ± 30 kcal/mol
RbF + AuF3 ⟶ RbAuF4   -33 ± 1 kcal/mol
DyCl3 + AsCl3: no products of lower energy found
PrN + Gd ⟶ Pr + GdN   -10 ± 6 kcal/mol


## K2SnCl4O polymorphs (±7 meV/atom)

a) Pbam, 198.9 Å³ per formula unit, energy above the lowest 353 meV/atom; a = 8.415 Å, b = 11.614 Å, c = 4.071 Å
   K (0.560, 0.146, 0.500): 2 O at 2.70 Å, 7 Cl at 3.25–3.42 Å
   Sn (0.000, 0.000, 0.000): 6 Cl at 2.54–2.64 Å
   Cl (0.857, 0.193, 0.000): 1 Sn at 2.54 Å, 4 K at 3.25 Å
   Cl (0.826, 0.928, 0.500): 2 Sn at 2.64 Å, 3 K at 3.36–3.42 Å
   O (0.500, 0.000, 0.000): 4 K at 2.70 Å

b) Pnma, 206.3 Å³ per formula unit, energy above the lowest 0 meV/atom; a = 11.800 Å, b = 9.472 Å, c = 7.382 Å
   K (0.334, 0.539, 0.874): 1 O at 2.64 Å, 7 Cl at 3.14–3.50 Å
   Sn (0.548, 0.250, 0.499): 1 O at 1.87 Å, 4 Cl at 2.38–2.58 Å
   Cl (0.343, 0.250, 0.580): 1 Sn at 2.49 Å, 4 K at 3.27–3.50 Å
   Cl (0.575, 0.058, 0.703): 1 Sn at 2.38 Å, 3 K at 3.24–3.31 Å
   Cl (0.235, 0.750, 0.549): 1 Sn at 2.58 Å, 4 K at 3.14–3.33 Å
   O (0.460, 0.750, 0.754): 1 Sn at 1.87 Å, 2 K at 2.64 Å


## Mg6CoSn polymorphs (±1.2 kcal/mol)

1) Amm2, 160.5 Å³ per formula unit, energy above the lowest 1.4 kcal/mol
   Mg: 8 Mg at 3.01–3.13 Å, 2 Co at 3.06–3.10 Å, 2 Sn at 3.07–3.09 Å
   Mg: 8 Mg at 2.91–3.30 Å, 2 Co at 2.96 Å, 2 Sn at 3.06 Å
   Mg: 10 Mg at 2.93–3.22 Å, 2 Co at 2.97 Å
   Mg: 10 Mg at 3.01–3.13 Å, 2 Sn at 3.02 Å
   Co: 10 Mg at 2.96–3.10 Å, 2 Sn at 3.10 Å
   Sn: 10 Mg at 3.02–3.09 Å, 2 Co at 3.10 Å

2) Amm2, 159.1 Å³ per formula unit, energy above the lowest 0.0 kcal/mol
   Mg: 2 Co at 2.97–3.17 Å, 8 Mg at 3.01–3.16 Å, 2 Sn at 3.05 Å
   Mg: 10 Mg at 3.00–3.07 Å, 2 Co at 3.09 Å
   Mg: 2 Co at 2.93 Å, 8 Mg at 2.93–3.25 Å, 2 Sn at 2.94–3.20 Å
   Mg: 10 Mg at 3.00–3.10 Å, 2 Sn at 3.09 Å
   Co: 10 Mg at 2.93–3.17 Å, 2 Sn at 3.02 Å
   Sn: 10 Mg at 2.94–3.20 Å, 2 Co at 3.02 Å


## Li2CoSnP2O8 polymorphs (±7 meV/atom)

a) P2_1, 167.9 Å³ per formula unit, energy above the lowest 0 meV/atom; a = 4.737 Å, b = 6.089 Å, c = 11.654 Å, β = 92.9 °
   Li: 4 to 6 O at 1.90–2.30 Å
   Co: 6 O at 2.08–2.18 Å
   Sn: 5 O at 2.20–2.45 Å
   P: 4 O at 1.51–1.57 Å
   O: 1 P at 1.51–1.57 Å, 0 to 2 Li at 1.90–2.30 Å, 0 to 1 Co at 2.08–2.18 Å, 0 to 1 Sn at 2.20–2.45 Å

b) P2_1/c, 167.8 Å³ per formula unit, energy above the lowest 0 meV/atom; a = 4.737 Å, b = 6.087 Å, c = 23.314 Å, β = 92.8 °
   Li: 4 to 6 O at 1.90–2.28 Å
   Co: 6 O at 2.08–2.18 Å
   Sn: 5 O at 2.20–2.46 Å
   P: 4 O at 1.51–1.57 Å
   O: 1 P at 1.51–1.57 Å, 0 to 2 Li at 1.90–2.28 Å, 0 to 1 Co at 2.08–2.18 Å, 0 to 1 Sn at 2.20–2.46 Å

c) P2_1, 171.3 Å³ per formula unit, energy above the lowest 6 meV/atom; a = 5.089 Å, b = 5.698 Å, c = 11.888 Å, β = 96.4 °
   Li: 4 O at 1.89–2.07 Å
   Co: 5 O at 1.99–2.26 Å
   Sn: 4 O at 2.17–2.57 Å
   P: 4 O at 1.51–1.59 Å
   O: 1 P at 1.51–1.59 Å, 0 to 2 Li at 1.89–2.07 Å, 0 to 1 Sn at 2.17–2.57 Å, 0 to 1 Co at 1.99–2.26 Å

d) Cm, 168.2 Å³ per formula unit, energy above the lowest 0 meV/atom; a = 9.395 Å, b = 11.993 Å, c = 11.956 Å, β = 92.8 °
   Li: 4 to 6 O at 1.79–2.44 Å
   Co: 5 to 6 O at 1.98–2.41 Å
   Sn: 5 O at 2.11–2.79 Å
   P: 4 O at 1.49–1.57 Å
   O: 1 P at 1.49–1.57 Å, 0 to 2 Li at 1.79–2.44 Å, 0 to 1 Sn at 2.11–2.79 Å, 0 to 1 Co at 1.98–2.41 Å


## Li2CoSnO4 polymorphs

a) I-4m2, 76.5 Å³ per formula unit, relative energy 0 meV/atom; a = 4.150 Å, c = 8.888 Å
   Li (0.500, 0.000, 0.250): 6 O at 2.09–2.28 Å
   Li (0.000, 0.000, 0.500): 6 O at 2.08–2.43 Å
   Co (0.000, 0.500, 0.250): 6 O at 2.09–2.17 Å
   Sn (0.500, 0.500, 0.500): 6 O at 2.01–2.08 Å
   O (0.000, 0.500, 0.494): 2 Sn at 2.08 Å, 3 Li at 2.08–2.28 Å, 1 Co at 2.17 Å
   O (0.500, 0.500, 0.273): 1 Sn at 2.01 Å, 2 Co at 2.09 Å, 3 Li at 2.09–2.43 Å

b) Imma, 78.4 Å³ per formula unit, relative energy 8 meV/atom; a = 5.997 Å, b = 6.093 Å, c = 8.582 Å
   Li (0.500, 0.000, 0.500): 6 O at 2.19–2.27 Å
   Li (0.250, 0.750, 0.750): 6 O at 2.13–2.19 Å
   Co (0.250, 0.750, 0.250): 6 O at 2.09–2.17 Å
   Sn (0.000, 0.000, 0.500): 6 O at 2.03–2.09 Å
   O (0.762, 0.750, 0.502): 2 Sn at 2.09 Å, 3 Li at 2.13–2.19 Å, 1 Co at 2.17 Å
   O (0.500, 0.011, 0.764): 1 Sn at 2.03 Å, 2 Co at 2.09 Å, 3 Li at 2.19–2.27 Å

c) P2/m, 78.1 Å³ per formula unit, relative energy 5 meV/atom; a = 5.166 Å, b = 3.044 Å, c = 5.279 Å, β = 109.9 °
   Li (0.000, 0.000, 0.000): 6 O at 2.11–2.18 Å
   Li (0.000, 0.500, 0.500): 6 O at 2.19–2.25 Å
   Co (0.500, 0.000, 0.500): 6 O at 2.10–2.17 Å
   Sn (0.500, 0.500, 0.000): 6 O at 2.03–2.08 Å
   O (0.740, 0.000, 0.235): 2 Sn at 2.08 Å, 3 Li at 2.11–2.19 Å, 1 Co at 2.17 Å
   O (0.726, 0.500, 0.753): 1 Sn at 2.03 Å, 2 Co at 2.10 Å, 3 Li at 2.18–2.25 Å


## Mg14CoSn polymorphs

1) P-6m2, 340.1 Å³ per formula unit, relative energy 0 meV/atom
   Mg: 10 to 12 Mg at 3.01–3.22 Å, 0 to 2 Co at 2.96–3.13 Å, 0 to 2 Sn at 3.13–3.16 Å
   Co: 12 Mg at 2.96–3.13 Å
   Sn: 12 Mg at 3.13–3.16 Å

2) Amm2, 342.1 Å³ per formula unit, relative energy 3 meV/atom
   Mg: 8 to 12 Mg at 3.02–3.25 Å, 0 to 2 Co at 2.95–3.24 Å, 0 to 2 Sn at 3.00–3.21 Å
   Co: 10 Mg at 2.95–3.24 Å, 2 Sn at 3.14 Å
   Sn: 10 Mg at 3.00–3.21 Å, 2 Co at 3.14 Å